## Crystal structure (computed, from a machine-learned potential, ±0.03 eV per atom)

### La2Mo3O12
Space group C2/c (No. 15), 68 atoms in the conventional cell
Cell: a = 7.560 Å, b = 11.833 Å, c = 11.951 Å, β = 108.42 °
La ×8 at 0.3296 0.8763 0.9098
Mo ×8 at 0.8351 0.8730 0.9258
Mo ×4 at 0.5000 0.8742 0.2500
O ×8 at 0.2680 0.8017 0.7079
O ×8 at 0.6205 0.7953 0.3813
O ×8 at 0.4397 0.2776 0.0399
O ×8 at 0.6638 0.0394 0.7181
O ×8 at 0.5164 0.5499 0.3992
O ×8 at 0.3462 0.0435 0.0424
Volume 253.6 Å³ per formula unit, formation energy -45.04 eV per formula unit